Reactions of solids, 0 K (computed)

3 Na2Se + 2 ScF3 -> 6 NaF + Sc2Se3
Formation energies (eV): Na2Se −3.80; ScF3 −17.13; NaF −5.97; Sc2Se3 −9.85.
ΔE = 6×(−5.97) + 1×(−9.85) − 3×(−3.80) − 2×(−17.13) = −0.01 ± 0.5 eV

CaCl2 + BaTe -> CaTe + BaCl2
Formation energies (eV): CaCl2 −8.300; BaTe −4.203; CaTe −3.788; BaCl2 −8.966.
ΔE = 1×(−3.788) + 1×(−8.966) − 1×(−8.300) − 1×(−4.203) ≈ −0.25 ± 0.15 eV

3 MgS + La2O3 -> 3 MgO + La2S3
Formation energies (eV): MgS −3.491; La2O3 −18.572; MgO −6.257; La2S3 −12.452.
ΔE = 3×(−6.257) + 1×(−12.452) − 3×(−3.491) − 1×(−18.572) ≈ −2.18 ± 0.3 eV

3 Ag2O + 2 NdN -> 2 Ag3N + Nd2O3
Formation energies (eV): Ag2O −0.36; NdN −3.16; Ag3N 3.30; Nd2O3 −18.72.
ΔE = 2×(3.30) + 1×(−18.72) − 3×(−0.36) − 2×(−3.16) = −4.72 ± 0.4 eV